# Relaxed crystal structures (computed, ±0.05 eV/atom)

### BaDyTi4O12
Space group Pm (No. 6), 18 atoms in the conventional cell
Cell: a = 5.528 Å, b = 7.507 Å, c = 5.581 Å, β = 90.81 °
Ba ×1 at 0.4999 0.0000 0.4910
Dy ×1 at 0.0031 0.5000 0.0401
Ti ×2 at 0.5295 0.7511 0.9930
Ti ×2 at 0.0047 0.7440 0.5330
O ×2 at 0.7673 0.7015 0.7674
O ×2 at 0.2258 0.7569 0.2285
O ×2 at 0.7358 0.7216 0.2439
O ×2 at 0.2522 0.7355 0.7437
O ×1 at 0.4243 0.5000 0.0240
O ×1 at 0.5118 0.0000 0.9868
O ×1 at 0.0443 0.5000 0.4383
O ×1 at 0.9865 0.0000 0.5003
Volume 231.6 Å³ per formula unit, formation energy -2.861 eV/atom

### FeSbAs
Space group Pmn2_1 (No. 31), 6 atoms in the conventional cell
Cell: a = 3.021 Å, b = 5.525 Å, c = 6.232 Å
Fe ×2 at 0.0000 0.2723 0.6925
Sb ×2 at 0.0000 0.0727 0.0591
As ×2 at 0.0000 0.4378 0.3408
Volume 52.0 Å³ per formula unit, formation energy -0.153 eV/atom

### CsPbTa6Cl18
Space group P-31c (No. 163), 52 atoms in the conventional cell
Cell: a = 9.211 Å, c = 17.156 Å
Cs ×2 at 0.6667 0.3333 0.7500
Ta ×12 at 0.8055 0.8317 0.9307
Pb ×2 at 0.6667 0.3333 0.2500
Cl ×12 at 0.8344 0.5764 0.5000
Cl ×12 at 0.0521 0.6183 0.6559
Cl ×12 at 0.2271 0.0298 0.6623
Volume 630.3 Å³ per formula unit, formation energy -1.554 eV/atom
Same arrangement of atoms: CsErNb6Br18

### NaIrO3
Space group Cmcm (No. 63), 20 atoms in the conventional cell
Cell: a = 3.030 Å, b = 10.216 Å, c = 7.137 Å
Na ×4 at 0.5000 0.2523 0.7500
Ir ×4 at 0.0000 0.5000 0.0000
O ×4 at 0.0000 0.4274 0.7500
O ×8 at 0.0000 0.1163 0.9413
Volume 55.2 Å³ per formula unit, formation energy -1.112 eV/atom

### LiH5TeO6
Space group Pc (No. 7), 52 atoms in the conventional cell
Cell: a = 7.589 Å, b = 7.494 Å, c = 10.731 Å, β = 134.99 °
Li ×2 at 0.4858 0.5036 0.5040
Li ×2 at 0.9763 0.9959 0.4794
Te ×2 at 0.5097 0.0036 0.5108
Te ×2 at 0.0143 0.5074 0.5004
H ×2 at 0.2308 0.2355 0.2872
H ×2 at 0.7753 0.2426 0.2112
H ×2 at 0.8495 0.7387 0.5587
H ×2 at 0.1529 0.7396 0.9382
H ×2 at 0.7540 0.2124 0.5112
H ×2 at 0.2553 0.2125 0.9930
H ×2 at 0.7588 0.7157 0.2561
H ×2 at 0.2211 0.7088 0.2361
H ×2 at 0.4611 0.9365 0.2638
H ×2 at 0.5702 0.4377 0.3036
O ×2 at 0.7761 0.0839 0.5371
O ×2 at 0.2240 0.0853 0.9550
O ×2 at 0.7998 0.5874 0.2614
O ×2 at 0.1878 0.5810 0.2313
O ×2 at 0.3491 0.2349 0.4171
O ×2 at 0.6548 0.2338 0.0815
O ×2 at 0.9903 0.7376 0.5697
O ×2 at 0.0136 0.7314 0.9287
O ×2 at 0.3413 0.9310 0.2743
O ×2 at 0.6634 0.9250 0.2321
O ×2 at 0.7108 0.4336 0.4338
O ×2 at 0.3041 0.4225 0.0690
Volume 107.9 Å³ per formula unit, formation energy -1.278 eV/atom

### VNi3
Space group P4/mmm (No. 123), 4 atoms in the conventional cell
Cell: a = 2.503 Å, c = 7.157 Å
V ×1 at 0.0000 0.0000 0.0000
Ni ×2 at 0.5000 0.5000 0.7440
Ni ×1 at 0.0000 0.0000 0.5000
Volume 44.8 Å³ per formula unit, formation energy -0.088 eV/atom

### ScPt2Zn
Space group Fm-3m (No. 225), 16 atoms in the conventional cell
Cell: a = 6.299 Å
Sc ×4 at 0.0000 0.5000 0.5000
Zn ×4 at 0.5000 0.5000 0.5000
Pt ×8 at 0.7500 0.2500 0.2500
Volume 62.5 Å³ per formula unit, formation energy -0.927 eV/atom
Same arrangement of atoms: TiNi2Sb, HfPd2Ga, MgZrAu2, ScPd2In

### NiH8Sb2O6F8
Space group P2_1/c (No. 14), 50 atoms in the conventional cell
Cell: a = 4.375 Å, b = 17.009 Å, c = 7.745 Å, β = 114.83 °
Ni ×2 at 0.5000 0.5000 0.0000
Sb ×4 at 0.2115 0.2894 0.5311
H ×4 at 0.8336 0.3848 0.0068
H ×4 at 0.3906 0.3927 0.1802
H ×4 at 0.7684 0.4282 0.3034
H ×4 at 0.0729 0.4155 0.7906
O ×4 at 0.6733 0.4196 0.9045
O ×4 at 0.5351 0.4402 0.2077
O ×4 at 0.0605 0.4666 0.8473
F ×4 at 0.1156 0.1744 0.6306
F ×4 at 0.1045 0.4032 0.4667
F ×4 at 0.0973 0.3187 0.7420
F ×4 at 0.7391 0.2229 0.8721
Volume 261.5 Å³ per formula unit, formation energy -1.389 eV/atom

### Ta5S8
Space group C2/m (No. 12), 26 atoms in the conventional cell
Cell: a = 25.310 Å, b = 3.250 Å, c = 5.723 Å, β = 102.22 °
Ta ×4 at 0.8708 0.5000 0.8624
Ta ×4 at 0.8699 0.0000 0.3697
Ta ×2 at 0.0000 0.0000 0.5000
S ×4 at 0.9361 0.0000 0.7628
S ×4 at 0.9365 0.5000 0.2545
S ×4 at 0.6921 0.0000 0.8608
S ×4 at 0.6930 0.5000 0.3604
Volume 230.0 Å³ per formula unit, formation energy -1.212 eV/atom

---

### Pr2Bi
Space group I4/mmm (No. 139), 12 atoms in the conventional cell
Cell: a = 4.541 Å, c = 17.946 Å
Pr ×4 at 0.5000 0.0000 0.0000
Pr ×4 at 0.0000 0.0000 0.6793
Bi ×4 at 0.0000 0.0000 0.8616
Volume 92.5 Å³ per formula unit, formation energy -0.888 eV/atom

---

### MgV6O5F19
Space group P1 (No. 1), 31 atoms in the conventional cell
Cell: a = 4.732 Å, b = 5.461 Å, c = 14.635 Å, α = 98.12 °, β = 90.47 °, γ = 91.65 °
Mg ×1 at 0.9980 0.9850 0.5019
V ×1 at 0.9491 0.0374 0.9912
V ×1 at 0.4750 0.8409 0.6814
V ×1 at 0.0748 0.6023 0.3359
V ×1 at 0.4508 0.5468 0.0123
V ×1 at 0.9970 0.3690 0.6807
V ×1 at 0.5109 0.0938 0.3273
O ×1 at 0.2963 0.4177 0.3724
O ×1 at 0.2283 0.9066 0.3756
O ×1 at 0.2649 0.7662 0.0556
O ×1 at 0.7498 0.2172 0.9483
O ×1 at 0.2292 0.6405 0.7129
F ×1 at 0.2317 0.2742 0.0461
F ×1 at 0.8007 0.3371 0.2961
F ×1 at 0.1862 0.9476 0.9035
F ×1 at 0.3067 0.8434 0.5630
F ×1 at 0.1707 0.5946 0.2226
F ×1 at 0.6985 0.9089 0.7777
F ×1 at 0.8535 0.6630 0.4421
F ×1 at 0.6898 0.5155 0.1000
F ×1 at 0.2715 0.1492 0.7166
F ×1 at 0.7770 0.0607 0.6233
F ×1 at 0.7241 0.8271 0.2908
F ×1 at 0.3115 0.4620 0.9016
F ×1 at 0.1391 0.3134 0.5628
F ×1 at 0.3517 0.1090 0.2238
F ×1 at 0.8058 0.3773 0.7783
F ×1 at 0.6977 0.1452 0.4405
F ×1 at 0.8221 0.0311 0.1017
F ×1 at 0.7388 0.7322 0.9570
F ×1 at 0.7240 0.5750 0.6327
Volume 374.2 Å³ per formula unit, formation energy -2.797 eV/atom